CsInI3 polymorphs (computed, ±3 kJ/mol)

A) Fm-3m, 221.2 Å³ per formula unit, relative energy 0.0 kJ/mol; a = 12.096 Å
   Cs: 12 I at 4.28 Å
   In: 6 I at 2.90–3.15 Å
   I: 2 In at 2.90–3.15 Å, 4 Cs at 4.28 Å
B) P-1, 248.4 Å³ per formula unit, relative energy 10.1 kJ/mol; a = 9.760 Å, b = 10.507 Å, c = 11.000 Å, α = 72.7 °, β = 67.3 °, γ = 83.7 °
   Cs: 8 to 9 I at 3.68–4.97 Å
   In: 4 I at 2.69–3.71 Å
   I: 1 to 2 In at 2.69–3.71 Å, 2 to 3 Cs at 3.68–4.97 Å
C) Amm2, 215.2 Å³ per formula unit, relative energy 3.6 kJ/mol; a = 5.987 Å, b = 8.477 Å, c = 8.480 Å
   Cs: 12 I at 4.21–4.27 Å
   In: 6 I at 2.99 Å
   I: 2 In at 2.99 Å, 4 Cs at 4.21–4.27 Å
D) P4mm, 215.4 Å³ per formula unit, relative energy 3.6 kJ/mol; a = 5.994 Å, c = 5.996 Å
   Cs: 12 I at 4.23–4.25 Å
   In: 6 I at 3.00 Å
   I: 2 In at 3.00 Å, 4 Cs at 4.23–4.25 Å

---

CsIrN2 polymorphs (±7 meV/atom)

A) I4_1, 75.9 Å³ per formula unit, energy above the lowest 12 meV/atom; a = 12.821 Å, c = 9.235 Å
   Cs: 10 to 12 N at 2.95–4.02 Å
   Ir: 4 N at 1.84–2.02 Å
   N: 2 Ir at 1.84–2.02 Å, 5 to 6 Cs at 2.95–4.02 Å

B) Pbca, 75.4 Å³ per formula unit, energy above the lowest 0 meV/atom; a = 5.985 Å, b = 11.947 Å, c = 16.868 Å
   Cs: 10 to 12 N at 3.08–4.10 Å
   Ir: 4 N at 1.86–1.92 Å
   N: 2 Ir at 1.86–1.92 Å, 5 to 6 Cs at 3.08–4.10 Å

---

CsK polymorphs

a) Cmmm, 176.1 Å³ per formula unit, energy above the lowest 0 meV/atom; a = 7.235 Å, b = 7.285 Å, c = 6.684 Å
   Cs (0.500, 0.500, 0.500): 8 K at 4.92–4.94 Å, 4 Cs at 5.13 Å
   K (0.500, 0.000, 0.000): 8 Cs at 4.92–4.94 Å

b) Cmmm, 176.4 Å³ per formula unit, energy above the lowest 1 meV/atom; a = 6.921 Å, b = 7.307 Å, c = 6.974 Å
   Cs (0.000, 0.000, 0.000): 8 K at 4.91–5.05 Å, 4 Cs at 5.03 Å
   K (0.500, 0.000, 0.500): 8 Cs at 4.91–5.05 Å, 4 K at 5.03 Å

---

CsKMg14O15 polymorphs

a) Pmm2, 332.7 Å³ per formula unit, relative energy 62 meV/atom
   Cs: 13 O at 2.38–3.89 Å
   K: 6 O at 2.23–2.45 Å
   Mg: 4 to 6 O at 1.85–2.37 Å
   O: 4 to 6 Mg at 1.85–2.37 Å, 0 to 2 K at 2.23–2.45 Å, 0 to 2 Cs at 2.38–3.89 Å

b) Pmm2, 342.2 Å³ per formula unit, relative energy 0 meV/atom
   Cs: 11 O at 2.55–3.83 Å
   K: 10 O at 2.36–3.35 Å
   Mg: 3 to 6 O at 1.89–2.38 Å
   O: 3 to 6 Mg at 1.89–2.38 Å, 0 to 2 K at 2.36–3.35 Å, 0 to 2 Cs at 2.55–3.83 Å

---

CsLa3 polymorphs (±3 kJ/mol)

1) Pm-3m, 164.2 Å³ per formula unit, relative energy 3.9 kJ/mol
   Cs: 12 La at 3.87 Å, 6 Cs at 5.48 Å
   La: 8 La at 3.87 Å, 4 Cs at 3.87 Å
2) I4/mmm, 165.1 Å³ per formula unit, relative energy 0.0 kJ/mol
   Cs: 14 La at 3.88–5.49 Å, 4 Cs at 5.48 Å
   La: 8 La at 3.88 Å, 4 Cs at 3.88 Å
   La: 6 Cs at 3.88–5.49 Å, 8 La at 3.88 Å

---

CsLi2Br3 polymorphs (±0.9 kcal/mol)

a) Immm, 168.0 Å³ per formula unit, relative energy 0.0 kcal/mol; a = 4.595 Å, b = 5.576 Å, c = 13.113 Å
   Cs (0.000, 0.000, 0.000): 12 Br at 3.61–4.62 Å
   Li (0.500, 0.500, 0.808): 5 Br at 2.52–2.81 Å
   Br (0.500, 0.000, 0.781): 4 Li at 2.58–2.81 Å, 4 Cs at 3.67–4.62 Å
   Br (0.000, 0.000, 0.500): 2 Li at 2.52 Å, 4 Cs at 3.61 Å
b) C2/m, 167.9 Å³ per formula unit, relative energy 0.0 kcal/mol; a = 14.196 Å, b = 4.608 Å, c = 5.566 Å, β = 112.8 °
   Cs (0.000, 0.500, 0.500): 12 Br at 3.61–4.62 Å
   Li (0.692, 0.500, 0.185): 5 Br at 2.52–2.85 Å
   Br (0.719, 0.500, 0.720): 4 Li at 2.58–2.85 Å, 4 Cs at 3.68–4.62 Å
   Br (0.000, 0.000, 0.000): 2 Li at 2.52 Å, 4 Cs at 3.61 Å